# Relaxed crystal structures (computed, from a machine-learned potential, ±0.05 eV per atom)

### Ce2ZnBi4
Space group P-4m2 (No. 115), 7 atoms in the conventional cell
Cell: a = 4.521 Å, c = 10.015 Å
Ce ×2 at 0.0000 0.5000 0.2432; neighbours 9 Bi at 3.31–4.00 Å, 2 Zn at 3.32 Å, 4 Ce at 4.52 Å
Zn ×1 at 0.0000 0.0000 0.0000; neighbours 4 Bi at 2.75 Å, 4 Ce at 3.32 Å
Bi ×2 at 0.0000 0.5000 0.8436; neighbours 2 Zn at 2.75 Å, 5 Ce at 3.31–4.00 Å
Bi ×1 at 0.0000 0.0000 0.5000; neighbours 4 Bi at 3.20 Å, 4 Ce at 3.42 Å
Bi ×1 at 0.5000 0.5000 0.5000; neighbours 4 Bi at 3.20 Å, 4 Ce at 3.42 Å
Volume 204.7 Å³ per formula unit, formation energy -5.30 eV per formula unit

### Cs3BiCl6
Space group Fm-3m (No. 225), 40 atoms in the conventional cell
Cell: a = 11.690 Å
Cs ×8 at 0.2500 0.2500 0.7500; neighbours 12 Cl at 4.14 Å
Cs ×4 at 0.5000 0.0000 0.0000; neighbours 6 Cl at 3.17 Å
Bi ×4 at 0.5000 0.5000 0.0000; neighbours 6 Cl at 2.68 Å
Cl ×24 at 0.7289 0.5000 0.0000; neighbours 1 Bi at 2.68 Å, 5 Cs at 3.17–4.14 Å
Volume 399.4 Å³ per formula unit, formation energy -17.70 eV per formula unit

### Cs3BiCl6
Space group C2/c (No. 15), 80 atoms in the conventional cell
Cell: a = 26.732 Å, b = 8.131 Å, c = 12.930 Å, β = 99.61 °
Cs ×8 at 0.8395 0.1847 0.7013; neighbours 8 Cl at 3.36–3.69 Å
Cs ×8 at 0.9493 0.2491 0.0669; neighbours 11 Cl at 3.55–4.33 Å
Cs ×8 at 0.6545 0.8166 0.1459; neighbours 8 Cl at 3.32–3.65 Å
Bi ×4 at 0.5000 0.2863 0.2500; neighbours 6 Cl at 2.68–2.72 Å
Bi ×4 at 0.7500 0.7500 0.5000; neighbours 6 Cl at 2.70 Å
Cl ×8 at 0.8285 0.5519 0.5808; neighbours 1 Bi at 2.71 Å, 4 Cs at 3.36–3.65 Å
Cl ×8 at 0.7501 0.3897 0.8098; neighbours 1 Bi at 2.71 Å, 4 Cs at 3.38–3.47 Å
Cl ×8 at 0.5587 0.2813 0.4393; neighbours 1 Bi at 2.68 Å, 5 Cs at 3.47–4.33 Å
Cl ×8 at 0.5569 0.9486 0.6796; neighbours 1 Bi at 2.69 Å, 5 Cs at 3.32–4.12 Å
Cl ×8 at 0.6755 0.5435 0.5344; neighbours 1 Bi at 2.70 Å, 4 Cs at 3.35–3.77 Å
Cl ×8 at 0.5581 0.5335 0.1918; neighbours 1 Bi at 2.72 Å, 5 Cs at 3.36–4.04 Å
Volume 346.4 Å³ per formula unit, formation energy -18.64 eV per formula unit

### Cs3Bi2Cl9
Space group P-3m1 (No. 164), 14 atoms in the conventional cell
Cell: a = 7.514 Å, c = 9.318 Å
Cs ×1 at 0.0000 0.0000 0.5000; neighbours 12 Cl at 3.76–3.85 Å
Cs ×2 at 0.6667 0.3333 0.1641; neighbours 12 Cl at 3.71–3.81 Å
Bi ×2 at 0.6667 0.3333 0.6930; neighbours 6 Cl at 2.56–2.82 Å
Cl ×3 at 0.5000 0.0000 0.5000; neighbours 2 Bi at 2.82 Å, 4 Cs at 3.76–3.81 Å
Cl ×6 at 0.1671 0.8329 0.1592; neighbours 1 Bi at 2.56 Å, 4 Cs at 3.71–3.85 Å
Volume 455.6 Å³ per formula unit, formation energy -23.06 eV per formula unit